Isostructural RbLaA2, A = O, S and Se, R-3m (No. 166) (computed, from a machine-learned potential, ±0.03 eV/atom)

- RbLaO2: a 3.722 Å, c 19.478 Å, A–La distance 2.46 Å, formation energy from the elements -2.870 eV/atom
- RbLaS2: a 4.276 Å, c 22.740 Å, A–La distance 2.91 Å, formation energy from the elements -2.155 eV/atom
- RbLaSe2: a 4.416 Å, c 23.580 Å, A–La distance 3.02 Å, formation energy from the elements -2.051 eV/atom

* * *

RbMg6LaO8 polymorphs (±7 meV/atom)

A) P1, 227.9 Å³ per formula unit, energy above the lowest 88 meV/atom; a = 5.594 Å, b = 5.695 Å, c = 8.056 Å, α = 95.3 °, β = 98.1 °, γ = 114.5 °
   Rb: 11 O at 2.65–3.76 Å
   La: 6 O at 2.30–2.55 Å
   Mg: 4 to 5 O at 1.90–2.26 Å
   O: 2 to 4 Mg at 1.90–2.26 Å, 0 to 1 La at 2.30–2.55 Å, 0 to 3 Rb at 2.65–3.76 Å
B) P1, 225.1 Å³ per formula unit, energy above the lowest 0 meV/atom; a = 4.036 Å, b = 4.090 Å, c = 13.668 Å, α = 92.0 °, β = 93.1 °, γ = 90.1 °
   Rb: 4 O at 2.69–3.42 Å
   La: 5 O at 2.25–3.29 Å
   Mg: 5 to 6 O at 1.99–2.42 Å
   O: 0 to 6 Mg at 1.99–2.42 Å, 0 to 2 Rb at 2.69–3.42 Å, 0 to 2 La at 2.25–3.29 Å

* * *

RbMg14La polymorphs (±10 kJ/mol)

a) Amm2, 412.6 Å³ per formula unit, energy above the lowest 19.9 kJ/mol; a = 10.713 Å, b = 6.856 Å, c = 11.236 Å
   Rb: 12 Mg at 3.29–4.22 Å, 2 La at 3.43 Å
   La: 12 Mg at 3.25–3.96 Å, 2 Rb at 3.43 Å
   Mg: 5 to 12 Mg at 3.07–3.52 Å, 0 to 2 La at 3.25–3.96 Å, 0 to 2 Rb at 3.29–4.22 Å
b) P-6m2, 420.9 Å³ per formula unit, energy above the lowest 0.0 kJ/mol; a = 6.797 Å, c = 10.521 Å
   Rb: 12 Mg at 3.40 Å, 2 La at 5.26 Å
   La: 12 Mg at 3.30–3.40 Å, 2 Rb at 5.26 Å
   Mg: 8 to 12 Mg at 3.18–3.50 Å, 0 to 2 La at 3.30–3.40 Å, 0 to 2 Rb at 3.40 Å

* * *

Relaxed crystal structures (±5 kJ/mol per atom)

### RbMg6La
Space group Pmc2_1 (No. 26), 16 atoms in the conventional cell
Cell: a = 4.963 Å, b = 6.091 Å, c = 15.878 Å
Rb ×2 at 0.5000 0.5116 0.7283; neighbours 14 Mg at 3.49–4.38 Å, 2 La at 4.08–4.25 Å, 2 Rb at 4.96 Å
La ×2 at 0.5000 0.0069 0.4071; neighbours 13 Mg at 3.39–4.05 Å, 2 Rb at 4.08–4.25 Å, 2 La at 4.96 Å
Mg ×2 at 0.5000 0.9870 0.1206; neighbours 6 Mg at 3.08–3.23 Å, 1 La at 3.39 Å, 2 Rb at 3.49 Å
Mg ×2 at 0.5000 0.4914 0.0042; neighbours 6 Mg at 3.02–3.10 Å, 2 La at 3.40–3.42 Å, 2 Rb at 3.56–4.38 Å
Mg ×2 at 0.0000 0.2301 0.0541; neighbours 8 Mg at 2.92–3.46 Å, 2 La at 3.70 Å, 2 Rb at 4.04 Å
Mg ×2 at 0.0000 0.4707 0.8879; neighbours 4 Mg at 3.02–3.10 Å, 2 Rb at 3.56 Å, 4 La at 3.84–4.05 Å
Mg ×2 at 0.0000 0.9848 0.2507; neighbours 3 Mg at 3.23–3.46 Å, 2 La at 3.51 Å, 4 Rb at 3.93–3.96 Å
Mg ×2 at 0.0000 0.2491 0.5469; neighbours 7 Mg at 2.92–3.17 Å, 2 La at 3.64 Å, 2 Rb at 4.12 Å
Volume 240.0 Å³ per formula unit, formation energy 62 kJ/mol

### CaHf8N8O4
Space group P1 (No. 1), 21 atoms in the conventional cell
Cell: a = 5.720 Å, b = 5.739 Å, c = 11.003 Å, α = 89.82 °, β = 75.48 °, γ = 60.75 °
Ca ×1 at 0.5541 0.8503 0.0745; neighbours 1 O at 2.19 Å, 3 N at 2.23–2.40 Å
Hf ×1 at 0.3988 0.0872 0.7601; neighbours 2 O at 2.04–2.35 Å, 4 N at 2.12–2.44 Å
Hf ×1 at 0.8077 0.2144 0.1976; neighbours 3 N at 1.96–2.12 Å, 1 O at 1.97 Å
Hf ×1 at 0.2334 0.5010 0.0578; neighbours 3 N at 1.95–2.12 Å, 1 O at 1.98 Å
Hf ×1 at 0.2721 0.6502 0.4850; neighbours 4 N at 2.07–2.35 Å, 2 O at 2.08–2.69 Å
Hf ×1 at 0.9205 0.3348 0.4904; neighbours 2 O at 2.06–2.34 Å, 4 N at 2.06–2.38 Å
Hf ×1 at 0.0820 0.7355 0.7628; neighbours 4 N at 2.09–2.37 Å, 2 O at 2.10–2.59 Å
Hf ×1 at 0.7252 0.4452 0.7678; neighbours 4 N at 2.05–2.44 Å, 2 O at 2.10–2.41 Å
Hf ×1 at 0.5626 0.0020 0.4888; neighbours 4 N at 2.02–2.43 Å, 2 O at 2.11–2.45 Å
N ×1 at 0.1598 0.3872 0.6264; neighbours 6 Hf at 2.29–2.44 Å
N ×1 at 0.3443 0.4482 0.8566; neighbours 4 Hf at 2.09–2.18 Å
N ×1 at 0.6472 0.3009 0.3982; neighbours 4 Hf at 2.08–2.18 Å
N ×1 at 0.4977 0.6934 0.6269; neighbours 6 Hf at 2.30–2.44 Å
N ×1 at 0.5519 0.4688 0.1081; neighbours 2 Hf at 1.96 Å, 1 Ca at 2.23 Å
N ×1 at 0.6836 0.7911 0.8467; neighbours 3 Hf at 2.05–2.12 Å, 1 Ca at 2.40 Å
N ×1 at 0.2880 0.9775 0.4122; neighbours 3 Hf at 2.02–2.07 Å
N ×1 at 0.9035 0.8535 0.1295; neighbours 2 Hf at 1.95 Å, 1 Ca at 2.24 Å
O ×1 at 0.0222 0.1094 0.8289; neighbours 3 Hf at 2.04–2.10 Å
O ×1 at 0.7981 0.0768 0.6292; neighbours 6 Hf at 2.34–2.69 Å
O ×1 at 0.1550 0.2283 0.1377; neighbours 2 Hf at 1.97 Å, 1 Ca at 2.19 Å
O ×1 at 0.9589 0.6513 0.4211; neighbours 3 Hf at 2.06–2.11 Å
Volume 302.0 Å³ per formula unit, formation energy -4125 kJ/mol

### ZrPd2Ga
Space group Fm-3m (No. 225), 16 atoms in the conventional cell
Cell: a = 6.366 Å
Zr ×4 at 0.5000 0.5000 0.5000; neighbours 8 Pd at 2.76 Å, 6 Ga at 3.18 Å
Ga ×4 at 0.0000 0.0000 0.0000; neighbours 8 Pd at 2.76 Å, 6 Zr at 3.18 Å
Pd ×8 at 0.2500 0.2500 0.2500; neighbours 4 Zr at 2.76 Å, 4 Ga at 2.76 Å, 6 Pd at 3.18 Å
Volume 64.5 Å³ per formula unit, formation energy -313 kJ/mol

### Cu2FeSbO6
Space group Ibca (No. 73), 80 atoms in the conventional cell
Cell: a = 9.464 Å, b = 9.542 Å, c = 9.552 Å
Fe ×8 at 0.2094 0.5000 0.7500; neighbours 6 O at 1.95–2.15 Å
Cu ×8 at 0.5000 0.2500 0.7197; neighbours 6 O at 1.90–2.38 Å
Cu ×8 at 0.2500 0.7785 0.5000; neighbours 6 O at 1.96–2.35 Å
Sb ×8 at 0.5000 0.5000 0.0000; neighbours 6 O at 1.95–2.01 Å
O ×16 at 0.6297 0.6390 0.9079; neighbours 2 Cu at 1.96–2.03 Å, 1 Sb at 2.01 Å, 1 Fe at 2.15 Å
O ×16 at 0.8492 0.5769 0.6208; neighbours 1 Fe at 1.95 Å, 1 Sb at 1.98 Å, 2 Cu at 2.03–2.38 Å
O ×16 at 0.4253 0.3752 0.3558; neighbours 2 Cu at 1.90–2.35 Å, 1 Sb at 1.95 Å, 1 Fe at 2.02 Å
Volume 107.8 Å³ per formula unit, formation energy -1284 kJ/mol

* * *

RbMg6La polymorphs (±7 meV/atom)

a) Pm, 238.6 Å³ per formula unit, energy above the lowest 28 meV/atom; a = 7.165 Å, b = 5.368 Å, c = 12.408 Å, β = 90.1 °
   Rb: 12 Mg at 3.54–3.62 Å, 6 La at 4.86–5.00 Å, 2 Rb at 5.37 Å
   La: 12 Mg at 3.41–3.63 Å, 6 Rb at 4.86–5.00 Å
   Mg: 6 Mg at 3.13–3.51 Å, 2 Rb at 3.54–3.62 Å, 2 La at 3.41–3.63 Å

b) Pmc2_1, 240.0 Å³ per formula unit, energy above the lowest 0 meV/atom; a = 4.963 Å, b = 6.091 Å, c = 15.878 Å
   Rb: 14 Mg at 3.49–4.38 Å, 2 La at 4.08–4.25 Å, 2 Rb at 4.96 Å
   La: 13 Mg at 3.39–4.05 Å, 2 Rb at 4.08–4.25 Å, 2 La at 4.96 Å
   Mg: 3 to 8 Mg at 2.92–3.46 Å, 1 to 4 La at 3.39–4.05 Å, 2 to 4 Rb at 3.49–4.38 Å

* * *

Relaxed crystal structure (±0.05 eV/atom)

Rb3LaN6
Space group R-3c (No. 167), 60 atoms in the conventional cell
Cell: a = 11.562 Å, c = 14.256 Å
Rb ×18; neighbours 8 N at 2.97–3.50 Å
La ×6; neighbours 6 N at 2.40 Å
N ×36; neighbours 1 La at 2.40 Å, 4 Rb at 2.97–3.50 Å
Volume 275.0 Å³ per formula unit, formation energy 1.591 eV/atom

* * *

Isostructural Rb2LaL5, L = F, Cl, Br and I, Pnma (No. 62) (±0.03 eV/atom)

| compound | a (Å) | b (Å) | c (Å) | volume per formula unit (Å³) | L–La distance (Å) | formation energy (eV/atom) |
| --- | --- | --- | --- | --- | --- | --- |
| Rb2LaF5 | 11.268 | 7.787 | 6.866 | 150.6 | 2.32 | −3.694 |
| Rb2LaCl5 | 12.992 | 8.954 | 8.116 | 236.0 | 2.80 | −2.568 |
| Rb2LaBr5 | 13.515 | 9.382 | 8.509 | 269.7 | 2.95 | −2.195 |
| Rb2LaI5 | 14.382 | 10.026 | 9.128 | 329.0 | 3.19 | −1.769 |

* * *

Rb3Li polymorphs (±0.6 kcal/mol)

a) Fm-3m, 264.0 Å³ per formula unit, relative energy 0.0 kcal/mol
   Rb: 10 Rb at 4.41–5.09 Å
   Rb: 8 Rb at 4.41 Å
b) P4/mmm, 269.0 Å³ per formula unit, relative energy 0.4 kcal/mol
   Rb: 8 Rb at 4.57 Å
   Rb: 8 Rb at 4.56 Å
c) I4/mmm, 266.3 Å³ per formula unit, relative energy 0.1 kcal/mol
   Rb: 8 Rb at 4.48–4.72 Å
   Rb: 8 Rb at 4.48 Å

* * *

RbMg3 polymorphs (±7 meV/atom)

a) Pmm2, 136.0 Å³ per formula unit, relative energy 0 meV/atom; a = 3.307 Å, b = 5.108 Å, c = 8.050 Å
   Rb (0.000, 0.500, 0.132): 4 Rb at 3.31–5.11 Å, 8 Mg at 3.87–4.16 Å
   Mg (0.500, 0.500, 0.658): 8 Mg at 3.10–3.31 Å, 2 Rb at 4.16 Å
   Mg (0.500, 0.000, 0.439): 6 Mg at 3.10–3.31 Å, 4 Rb at 3.92 Å
   Mg (0.000, 0.000, 0.771): 8 Mg at 3.14–3.31 Å, 2 Rb at 3.87 Å

b) P6_3/mmc, 151.2 Å³ per formula unit, relative energy 25 meV/atom; a = 8.272 Å, c = 5.105 Å
   Rb (0.333, 0.667, 0.750): 12 Mg at 3.91–4.18 Å, 8 Rb at 5.10–5.42 Å
   Mg (0.254, 0.127, 0.750): 6 Mg at 3.13–3.15 Å, 4 Rb at 3.91–4.18 Å

* * *

RbLiMg14O15 polymorphs (±5 kcal/mol)

1) Pmm2, 330.8 Å³ per formula unit, energy above the lowest 31.8 kcal/mol; a = 4.066 Å, b = 8.152 Å, c = 9.979 Å
   Rb: 10 O at 2.41–3.46 Å
   Li: 5 O at 1.89–2.25 Å
   Mg: 3 to 6 O at 1.90–2.35 Å
   O: 3 to 6 Mg at 1.90–2.35 Å, 0 to 2 Rb at 2.41–3.46 Å, 0 to 2 Li at 1.89–2.25 Å

2) Pmm2, 308.6 Å³ per formula unit, energy above the lowest 0.0 kcal/mol; a = 4.294 Å, b = 8.676 Å, c = 8.282 Å
   Rb: 11 O at 2.30–3.74 Å
   Li: 6 O at 1.97–2.38 Å
   Mg: 4 to 6 O at 1.87–2.28 Å
   O: 4 to 6 Mg at 1.87–2.28 Å, 0 to 2 Li at 1.97–2.38 Å, 0 to 2 Rb at 2.30–3.74 Å

3) Pmm2, 341.3 Å³ per formula unit, energy above the lowest 6.9 kcal/mol; a = 4.147 Å, b = 8.149 Å, c = 10.099 Å
   Rb: 6 O at 2.46–3.47 Å
   Li: 5 O at 2.00–2.34 Å
   Mg: 3 to 6 O at 1.89–2.26 Å
   O: 3 to 6 Mg at 1.89–2.26 Å, 0 to 2 Rb at 2.46–3.47 Å, 0 to 2 Li at 2.00–2.34 Å

4) Pmm2, 308.3 Å³ per formula unit, energy above the lowest 12.9 kcal/mol; a = 4.290 Å, b = 8.598 Å, c = 8.358 Å
   Rb: 9 O at 2.30–3.22 Å
   Li: 6 O at 1.98–2.38 Å
   Mg: 4 to 6 O at 1.86–2.36 Å
   O: 4 to 6 Mg at 1.86–2.36 Å, 0 to 2 Li at 1.98–2.38 Å, 0 to 2 Rb at 2.30–3.22 Å